## Crystal structures (calculated, machine-learned potential, ±0.03 eV/atom)

Li6Mn17O40
Space group P1 (No. 1), 63 atoms in the conventional cell
Cell: a = 5.687 Å, b = 5.690 Å, c = 23.353 Å, α = 83.95 °, β = 83.96 °, γ = 60.13 °
Li: neighbours 4 O at 1.89–1.96 Å
Mn: neighbours 6 O at 1.65–2.18 Å, 0 to 2 Mn at 2.75–2.81 Å
O: neighbours 2 to 3 Mn at 1.65–2.18 Å, 0 to 1 Li at 1.89–1.96 Å
Volume 650.4 Å³ per formula unit, formation energy -1.734 eV/atom

Na4CO4
Space group R3m (No. 160), 27 atoms in the conventional cell
Cell: a = 6.157 Å, c = 11.578 Å
Na ×9 at 0.3448 0.1724 0.5988
Na ×3 at 0.0000 0.0000 0.8238
C ×3 at 0.0000 0.0000 0.0399
O ×3 at 0.0000 0.0000 0.1572
O ×9 at 0.2077 0.7923 0.6637
Volume 126.7 Å³ per formula unit, formation energy -1.532 eV/atom


## Crystal structures (±1.2 kcal/mol per atom)

### SrYGa3O7
Space group Cmm2 (No. 35), 48 atoms in the conventional cell
Cell: a = 11.051 Å, b = 11.321 Å, c = 5.214 Å
Sr ×4 at 0.0000 0.3384 0.4921; neighbours 8 O at 2.52–2.93 Å
Y ×4 at 0.1590 0.0000 0.5175; neighbours 8 O at 2.27–2.91 Å
Ga ×4 at 0.0000 0.1398 0.0371; neighbours 4 O at 1.81–1.85 Å
Ga ×4 at 0.3492 0.0000 0.9653; neighbours 4 O at 1.79–1.86 Å
Ga ×4 at 0.7500 0.7500 0.9918; neighbours 4 O at 1.81–1.84 Å
O ×2 at 0.0000 0.5000 0.8282; neighbours 2 Ga at 1.81 Å, 2 Sr at 2.53 Å
O ×2 at 0.0000 0.0000 0.2202; neighbours 2 Ga at 1.85 Å, 2 Y at 2.34 Å
O ×4 at 0.0000 0.1238 0.6923; neighbours 1 Ga at 1.81 Å, 2 Y at 2.43 Å, 1 Sr at 2.64 Å
O ×4 at 0.3391 0.0000 0.3075; neighbours 1 Ga at 1.79 Å, 1 Y at 2.27 Å, 2 Sr at 2.73 Å
O ×8 at 0.1266 0.2098 0.2040; neighbours 2 Ga at 1.81 Å, 1 Sr at 2.52 Å, 1 Y at 2.91 Å
O ×8 at 0.2761 0.8783 0.7821; neighbours 2 Ga at 1.84–1.86 Å, 1 Y at 2.34 Å, 1 Sr at 2.93 Å
Volume 163.1 Å³ per formula unit, formation energy -781 kcal/mol

### K5Na3Ta3Nb5O24
Space group P1 (No. 1), 40 atoms in the conventional cell
Cell: a = 7.937 Å, b = 7.959 Å, c = 7.965 Å, α = 89.80 °, β = 89.85 °, γ = 89.84 °
K ×1 at 0.2529 0.7521 0.7521; neighbours 12 O at 2.74–2.92 Å
K ×1 at 0.2526 0.7524 0.2531; neighbours 12 O at 2.74–2.94 Å
K ×1 at 0.2533 0.2532 0.7526; neighbours 12 O at 2.74–2.93 Å
K ×1 at 0.2525 0.2526 0.2527; neighbours 12 O at 2.74–2.93 Å
K ×1 at 0.7516 0.2525 0.2527; neighbours 12 O at 2.73–2.93 Å
Na ×1 at 0.7612 0.7660 0.7671; neighbours 11 O at 2.55–3.03 Å
Na ×1 at 0.7623 0.7653 0.2679; neighbours 11 O at 2.53–3.03 Å
Na ×1 at 0.7602 0.2667 0.7676; neighbours 11 O at 2.53–3.01 Å
Ta ×1 at 0.0018 0.0040 0.0073; neighbours 6 O at 1.90–2.09 Å
Ta ×1 at 0.5048 0.0071 0.0070; neighbours 6 O at 1.90–2.09 Å
Ta ×1 at 0.0049 0.5055 0.0072; neighbours 6 O at 1.90–2.09 Å
Nb ×1 at 0.0079 0.0106 0.5093; neighbours 6 O at 1.87–2.12 Å
Nb ×1 at 0.5120 0.0089 0.5089; neighbours 6 O at 1.87–2.13 Å
Nb ×1 at 0.5089 0.5092 0.0099; neighbours 6 O at 1.87–2.12 Å
Nb ×1 at 0.0071 0.5112 0.5085; neighbours 6 O at 1.87–2.13 Å
Nb ×1 at 0.5117 0.5104 0.5112; neighbours 6 O at 1.87–2.14 Å
O ×1 at 0.9910 0.7466 0.9922; neighbours 2 Ta at 1.93–2.05 Å, 2 Na at 2.56–2.85 Å, 2 K at 2.82–2.94 Å
O ×1 at 0.5006 0.7457 0.9924; neighbours 1 Nb at 1.89 Å, 1 Ta at 2.08 Å, 2 Na at 2.74–3.03 Å, 2 K at 2.75–2.86 Å
O ×1 at 0.9913 0.7453 0.4960; neighbours 2 Nb at 1.87–2.12 Å, 2 Na at 2.58–2.83 Å, 2 K at 2.83–2.92 Å
O ×1 at 0.4970 0.7445 0.4944; neighbours 2 Nb at 1.87–2.11 Å, 2 K at 2.74–2.82 Å, 2 Na at 2.77–3.03 Å
O ×1 at 0.9933 0.2461 0.9934; neighbours 2 Ta at 1.93–2.07 Å, 1 Na at 2.59 Å, 3 K at 2.81–2.92 Å
O ×1 at 0.4995 0.2453 0.9934; neighbours 1 Ta at 1.90 Å, 1 Nb at 2.11 Å, 3 K at 2.74–2.88 Å, 1 Na at 2.74 Å
O ×1 at 0.9921 0.2447 0.4973; neighbours 2 Nb at 1.87–2.13 Å, 3 K at 2.73–2.91 Å, 1 Na at 2.83 Å
O ×1 at 0.4982 0.2437 0.4957; neighbours 2 Nb at 1.87–2.13 Å, 3 K at 2.75–2.82 Å, 1 Na at 3.01 Å
O ×1 at 0.9912 0.9943 0.7458; neighbours 1 Nb at 1.89 Å, 1 Ta at 2.09 Å, 2 Na at 2.58–2.84 Å, 2 K at 2.83–2.93 Å
O ×1 at 0.4999 0.9930 0.7453; neighbours 1 Nb at 1.89 Å, 1 Ta at 2.09 Å, 2 K at 2.75–2.85 Å, 2 Na at 2.75–3.01 Å
O ×1 at 0.9926 0.9927 0.2453; neighbours 1 Ta at 1.90 Å, 1 Nb at 2.11 Å, 1 Na at 2.58 Å, 3 K at 2.81–2.93 Å
O ×1 at 0.4995 0.9933 0.2448; neighbours 1 Ta at 1.90 Å, 1 Nb at 2.11 Å, 3 K at 2.75–2.88 Å, 1 Na at 2.77 Å
O ×1 at 0.9908 0.4948 0.7455; neighbours 1 Nb at 1.90 Å, 1 Ta at 2.09 Å, 2 Na at 2.59–2.83 Å, 2 K at 2.83–2.92 Å
O ×1 at 0.4987 0.4942 0.7446; neighbours 2 Nb at 1.87–2.12 Å, 2 K at 2.74–2.83 Å, 2 Na at 2.76–3.01 Å
O ×1 at 0.9928 0.4986 0.2450; neighbours 1 Ta at 1.90 Å, 1 Nb at 2.11 Å, 3 K at 2.74–2.89 Å, 1 Na at 2.80 Å
O ×1 at 0.4980 0.4964 0.2437; neighbours 2 Nb at 1.87–2.14 Å, 3 K at 2.75–2.82 Å, 1 Na at 3.01 Å
O ×1 at 0.2465 0.9951 0.9948; neighbours 2 Ta at 1.95–2.06 Å, 4 K at 2.74–2.91 Å
O ×1 at 0.7475 0.9936 0.9916; neighbours 2 Ta at 1.93–2.02 Å, 3 Na at 2.55–2.85 Å, 1 K at 2.93 Å
O ×1 at 0.2446 0.9951 0.4966; neighbours 2 Nb at 1.88–2.13 Å, 4 K at 2.74–2.90 Å
O ×1 at 0.7465 0.9884 0.4931; neighbours 2 Nb at 1.87–2.09 Å, 2 Na at 2.53–2.81 Å, 1 K at 2.84 Å
O ×1 at 0.2456 0.4973 0.9944; neighbours 1 Ta at 1.91 Å, 1 Nb at 2.10 Å, 4 K at 2.74–2.90 Å
O ×1 at 0.7467 0.4935 0.9896; neighbours 1 Nb at 1.90 Å, 1 Ta at 2.06 Å, 2 Na at 2.53–2.80 Å, 1 K at 2.84 Å
O ×1 at 0.2441 0.4952 0.4960; neighbours 2 Nb at 1.89–2.13 Å, 4 K at 2.74–2.89 Å
O ×1 at 0.7461 0.4948 0.4940; neighbours 2 Nb at 1.87–2.08 Å, 1 K at 2.73 Å, 2 Na at 2.80–2.83 Å
Volume 503.2 Å³ per formula unit, formation energy -2585 kcal/mol

### KEu3
Space group Pm-3m (No. 221), 4 atoms in the conventional cell
Cell: a = 5.983 Å
K ×1 at 0.0000 0.0000 0.0000; neighbours 12 Eu at 4.23 Å
Eu ×3 at 0.0000 0.5000 0.5000; neighbours 8 Eu at 4.23 Å, 4 K at 4.23 Å
Volume 214.2 Å³ per formula unit, formation energy 13 kcal/mol

### C3H9N3Se
Space group P2_12_12_1 (No. 19), 128 atoms in the conventional cell
Cell: a = 5.800 Å, b = 9.817 Å, c = 21.532 Å
H ×4 at 0.6862 0.5825 0.5513; neighbours 1 C at 1.09 Å
H ×4 at 0.5839 0.6726 0.6180; neighbours 1 C at 1.09 Å
H ×4 at 0.3932 0.5587 0.5766; neighbours 1 C at 1.09 Å
H ×4 at 0.3933 0.3066 0.5763; neighbours 1 C at 1.09 Å
H ×4 at 0.5806 0.1931 0.6193; neighbours 1 C at 1.09 Å
H ×4 at 0.6880 0.2813 0.5524; neighbours 1 C at 1.09 Å
H ×4 at 0.2469 0.4335 0.6660; neighbours 1 C at 1.09 Å
H ×4 at 0.4031 0.5258 0.7245; neighbours 1 C at 1.09 Å
H ×4 at 0.4026 0.3431 0.7252; neighbours 1 C at 1.09 Å
H ×4 at 0.7285 0.6912 0.4423; neighbours 1 C at 1.09 Å
H ×4 at 0.4286 0.7118 0.4626; neighbours 1 C at 1.08 Å
H ×4 at 0.5450 0.8040 0.3979; neighbours 1 C at 1.09 Å
H ×4 at 0.7555 0.6548 0.2947; neighbours 1 C at 1.09 Å
H ×4 at 0.7560 0.4731 0.2949; neighbours 1 C at 1.09 Å
H ×4 at 0.8958 0.5644 0.3569; neighbours 1 C at 1.09 Å
H ×4 at 0.7296 0.4357 0.4413; neighbours 1 C at 1.09 Å
H ×4 at 0.5428 0.3236 0.3981; neighbours 1 C at 1.09 Å
H ×4 at 0.4322 0.4155 0.4632; neighbours 1 C at 1.09 Å
C ×4 at 0.5695 0.5798 0.5907; neighbours 3 H at 1.09 Å, 1 Se at 1.93 Å
C ×4 at 0.5686 0.2849 0.5913; neighbours 3 H at 1.09 Å, 1 Se at 1.93 Å
C ×4 at 0.3974 0.4339 0.6962; neighbours 3 H at 1.09 Å, 1 Se at 1.93 Å
C ×4 at 0.5550 0.7113 0.4254; neighbours 3 H at 1.08 Å, 1 Se at 1.93 Å
C ×4 at 0.7544 0.5641 0.3237; neighbours 3 H at 1.09 Å, 1 Se at 1.93 Å
C ×4 at 0.5550 0.4167 0.4252; neighbours 3 H at 1.09 Å, 1 Se at 1.93 Å
Se ×4 at 0.6684 0.4326 0.6438; neighbours 3 C at 1.93 Å
Se ×4 at 0.4702 0.5643 0.3705; neighbours 3 C at 1.93 Å
N ×4 at 0.4304 0.4294 0.9612; neighbours 1 N at 1.18 Å
N ×4 at 0.4368 0.5033 0.0045; neighbours 2 N at 1.18 Å
N ×4 at 0.4433 0.5771 0.0479; neighbours 1 N at 1.18 Å
N ×4 at 0.3553 0.3184 0.2880; neighbours 1 N at 1.18 Å
N ×4 at 0.4998 0.3153 0.2493; neighbours 2 N at 1.18 Å
N ×4 at 0.6443 0.3121 0.2106; neighbours 1 N at 1.18 Å
Volume 153.2 Å³ per formula unit, formation energy 30 kcal/mol